## Median bond lengths in relaxed crystals (computed, from a machine-learned potential)

bond     neighbours  average length, median (Å)  average length, middle 80% (Å)  crystals  example
Cu(I)–F  6           2.20                        2.14–2.24                       21        K2CuAlF6
Ag(I)–F  6           2.43                        2.34–2.47                       31        K2AgNdF6
Au(I)–F  6           2.39                        2.38–2.41                       4         K2GaAuF6


bond       neighbours  average length, median (Å)  average length, middle 80% (Å)  crystals  example
Cu(III)–F  4           1.75                        1.74–1.76                       4         CaCu2F8
Ag(III)–F  4           1.90                        1.90–1.91                       8         LiAgF4
Au(III)–F  4           1.92                        1.91–1.93                       21        AgAuF4


bond,neighbours,"average length, median (Å)","average length, middle 80% (Å)",crystals,example
Cu(I)–Cl,6,2.51,2.49–2.57,21,Rb2CuScCl6
Ag(I)–Cl,6,2.68,2.65–2.75,29,Rb2AgScCl6
Au(I)–Cl,6,2.68,2.67–2.71,22,K2YAuCl6


| bond | neighbours | average length, median (Å) | average length, middle 80% (Å) | crystals | example |
| --- | --- | --- | --- | --- | --- |
| Cu–Br | 4 | 2.48 | 2.39–2.52 | 25 | CuH12C6N4Br6 |
| Ag–Br | 4 | 2.69 | 2.67–3.11 | 5 | Cs2AgBr3 |
| Au–Br | 4 | 2.44 | 2.42–2.70 | 19 | K3Au3Br8 |